Relaxed crystal structures (computed, ±5 kJ/mol per atom)

### CuH16C6N6S4O6
Space group P-1 (No. 2), 156 atoms in the conventional cell
Cell: a = 11.228 Å, b = 12.113 Å, c = 13.805 Å, α = 115.49 °, β = 100.44 °, γ = 97.27 °
Cu: neighbours 2 N at 2.00–2.03 Å, 2 S at 2.26–2.29 Å, 1 O at 2.27–2.34 Å
H: neighbours 0 to 1 N at 1.02–1.04 Å, 0 to 1 C at 1.09 Å
C: neighbours 0 to 3 H at 1.09 Å, 0 to 2 S at 1.69–1.80 Å, 0 to 1 N at 1.32–1.46 Å
S: neighbours 1 to 2 C at 1.69–1.80 Å, 0 to 1 Cu at 2.26–2.29 Å
N: neighbours 0 to 2 C at 1.32–1.46 Å, 0 to 1 N at 1.41 Å, 0 to 2 H at 1.02–1.04 Å, 0 to 1 Cu at 2.00–2.03 Å, 0 to 3 O at 1.23–1.27 Å
O: neighbours 1 N at 1.23–1.27 Å, 0 to 1 Cu at 2.27–2.34 Å
Volume 405.5 Å³ per formula unit, formation energy -545 kJ/mol

### RbEuGeS4
Space group P2_1 (No. 4), 14 atoms in the conventional cell
Cell: a = 6.505 Å, b = 6.670 Å, c = 8.870 Å, β = 108.23 °
Rb ×2 at 0.7659 0.7501 0.0629; neighbours 8 S at 3.28–3.59 Å
Eu ×2 at 0.7313 0.7722 0.5511; neighbours 7 S at 2.82–2.96 Å
Ge ×2 at 0.2826 0.7365 0.6743; neighbours 4 S at 2.18–2.21 Å
S ×2 at 0.0845 0.7379 0.8320; neighbours 1 Ge at 2.18 Å, 1 Eu at 2.82 Å, 3 Rb at 3.34–3.59 Å
S ×2 at 0.5294 0.4971 0.7173; neighbours 1 Ge at 2.21 Å, 2 Eu at 2.88–2.91 Å, 2 Rb at 3.41–3.54 Å
S ×2 at 0.5137 0.5070 0.2991; neighbours 1 Ge at 2.21 Å, 2 Eu at 2.84 Å, 2 Rb at 3.44–3.59 Å
S ×2 at 0.0720 0.6760 0.4301; neighbours 1 Ge at 2.21 Å, 2 Eu at 2.82–2.96 Å, 1 Rb at 3.28 Å
Volume 182.8 Å³ per formula unit, formation energy -915 kJ/mol

### KRuN
Space group P4_2mc (No. 105), 6 atoms in the conventional cell
Cell: a = 3.486 Å, c = 10.175 Å
K ×2 at 0.0000 0.0000 0.5460; neighbours 4 N at 2.76–3.42 Å
Ru ×2 at 0.5000 0.5000 0.8004; neighbours 2 N at 1.80 Å
N ×2 at 0.5000 0.0000 0.7567; neighbours 2 Ru at 1.80 Å, 4 K at 2.76–3.42 Å
Volume 61.8 Å³ per formula unit, formation energy 169 kJ/mol

### Sm9Al5Se21
Space group R3 (No. 146), 210 atoms in the conventional cell
Cell: a = 17.583 Å, c = 18.981 Å
Sm ×9 at 0.3036 0.8388 0.5793; neighbours 8 Se at 2.90–3.90 Å
Sm ×9 at 0.9752 0.1783 0.2509; neighbours 8 Se at 2.88–3.47 Å
Sm ×9 at 0.9816 0.1758 0.5720; neighbours 9 Se at 2.91–3.97 Å
Sm ×9 at 0.0247 0.8248 0.4088; neighbours 7 Se at 2.87–3.18 Å
Sm ×9 at 0.0239 0.8216 0.7526; neighbours 8 Se at 2.89–3.46 Å
Sm ×9 at 0.6922 0.1607 0.4074; neighbours 8 Se at 2.91–3.90 Å
Al ×9 at 0.0029 0.3377 0.3850; neighbours 4 Se at 2.34–2.38 Å
Al ×9 at 0.6729 0.0035 0.5516; neighbours 4 Se at 2.34–2.38 Å
Al ×3 at 0.0000 0.0000 0.8564; neighbours 6 Se at 2.54–2.60 Å
Al ×3 at 0.0000 0.0000 0.1704; neighbours 6 Se at 2.44–2.76 Å
Al ×3 at 0.0000 0.0000 0.6725; neighbours 6 Se at 2.44–2.76 Å
Al ×3 at 0.0000 0.0000 0.3545; neighbours 6 Se at 2.54–2.61 Å
Se ×9 at 0.0021 0.3357 0.5084; neighbours 1 Al at 2.34 Å, 3 Sm at 2.91–2.93 Å
Se ×9 at 0.6665 0.9997 0.3416; neighbours 1 Al at 2.34 Å, 3 Sm at 2.89–2.93 Å
Se ×9 at 0.1181 0.3245 0.3328; neighbours 1 Al at 2.37 Å, 3 Sm at 2.94–3.18 Å
Se ×9 at 0.1164 0.3148 0.6700; neighbours 1 Al at 2.36 Å, 3 Sm at 2.91–3.12 Å
Se ×9 at 0.7738 0.6430 0.3351; neighbours 1 Al at 2.38 Å, 3 Sm at 2.88–3.05 Å
Se ×9 at 0.5606 0.0241 0.5028; neighbours 1 Al at 2.37 Å, 3 Sm at 2.89–3.14 Å
Se ×9 at 0.8841 0.6856 0.4985; neighbours 1 Al at 2.36 Å, 3 Sm at 2.97–3.12 Å
Se ×9 at 0.2139 0.3425 0.5033; neighbours 1 Al at 2.38 Å, 4 Sm at 2.87–3.87 Å
Se ×9 at 0.9848 0.1160 0.4224; neighbours 1 Al at 2.54 Å, 4 Sm at 2.92–3.47 Å
Se ×9 at 0.9871 0.1088 0.7710; neighbours 2 Al at 2.60–2.76 Å, 4 Sm at 2.93–3.97 Å
Se ×9 at 0.6536 0.4480 0.4418; neighbours 1 Al at 2.44 Å, 4 Sm at 2.91–3.90 Å
Se ×9 at 0.0136 0.8918 0.2685; neighbours 2 Al at 2.61–2.76 Å, 4 Sm at 2.94–3.90 Å
Se ×9 at 0.0094 0.8835 0.6100; neighbours 1 Al at 2.44 Å, 3 Sm at 2.92–3.00 Å
Se ×9 at 0.3509 0.5516 0.5910; neighbours 1 Al at 2.54 Å, 4 Sm at 2.90–3.46 Å
Volume 847.0 Å³ per formula unit, formation energy -6030 kJ/mol

### Gd5BSi2O13
Space group Pm (No. 6), 42 atoms in the conventional cell
Cell: a = 9.192 Å, b = 6.854 Å, c = 9.220 Å, β = 119.71 °
Gd ×1 at 0.9915 0.5000 0.2278; neighbours 7 O at 2.20–2.84 Å
Gd ×1 at 0.2426 0.5000 0.9906; neighbours 7 O at 2.22–2.58 Å
Gd ×1 at 0.7503 0.5000 0.7724; neighbours 9 O at 2.21–3.18 Å
Gd ×1 at 0.9731 0.0000 0.7542; neighbours 9 O at 2.20–3.15 Å
Gd ×1 at 0.7589 0.0000 0.9967; neighbours 7 O at 2.21–2.73 Å
Gd ×1 at 0.2493 0.0000 0.2428; neighbours 7 O at 2.23–2.57 Å
Gd ×2 at 0.3509 0.7513 0.6741; neighbours 9 O at 2.32–2.79 Å
Gd ×2 at 0.6648 0.2512 0.3297; neighbours 9 O at 2.33–2.72 Å
Si ×1 at 0.4046 0.5000 0.3722; neighbours 4 O at 1.60–1.62 Å
Si ×1 at 0.9718 0.5000 0.6011; neighbours 4 O at 1.61 Å
Si ×1 at 0.3625 0.0000 0.9682; neighbours 4 O at 1.61 Å
Si ×1 at 0.0338 0.0000 0.4050; neighbours 4 O at 1.61 Å
B ×1 at 0.6311 0.5000 0.0324; neighbours 4 O at 1.49–1.50 Å
B ×1 at 0.5960 0.0000 0.6259; neighbours 4 O at 1.47–1.51 Å
O ×2 at 0.7409 0.6784 0.0864; neighbours 1 B at 1.50 Å, 4 Gd at 2.35–3.18 Å
O ×2 at 0.3495 0.6884 0.2505; neighbours 1 Si at 1.62 Å, 3 Gd at 2.31–2.65 Å
O ×2 at 0.9035 0.6893 0.6538; neighbours 1 Si at 1.62 Å, 3 Gd at 2.28–2.72 Å
O ×2 at 0.2429 0.1888 0.9047; neighbours 1 Si at 1.61 Å, 3 Gd at 2.28–2.79 Å
O ×2 at 0.6491 0.1768 0.7385; neighbours 1 B at 1.51 Å, 4 Gd at 2.36–3.15 Å
O ×2 at 0.0967 0.1906 0.3465; neighbours 1 Si at 1.63 Å, 3 Gd at 2.36–2.78 Å
O ×1 at 0.5208 0.5000 0.8482; neighbours 1 B at 1.49 Å, 3 Gd at 2.34–2.53 Å
O ×1 at 0.3282 0.5000 0.4947; neighbours 1 Si at 1.60 Å, 3 Gd at 2.32–2.84 Å
O ×1 at 0.1725 0.5000 0.6829; neighbours 1 Si at 1.61 Å, 3 Gd at 2.41–2.58 Å
O ×1 at 0.4838 0.0000 0.1674; neighbours 1 Si at 1.61 Å, 3 Gd at 2.35–2.57 Å
O ×1 at 0.6671 0.0000 0.5139; neighbours 1 B at 1.47 Å, 3 Gd at 2.41–2.58 Å
O ×1 at 0.8325 0.0000 0.3225; neighbours 1 Si at 1.61 Å, 3 Gd at 2.33–2.73 Å
O ×1 at 0.5361 0.5000 0.1247; neighbours 1 B at 1.49 Å, 3 Gd at 2.35–2.38 Å
O ×1 at 0.6069 0.5000 0.4740; neighbours 1 Si at 1.62 Å, 3 Gd at 2.38 Å
O ×1 at 0.8725 0.5000 0.3989; neighbours 1 Si at 1.62 Å, 3 Gd at 2.32–2.40 Å
O ×1 at 0.4702 0.0000 0.8732; neighbours 1 Si at 1.61 Å, 3 Gd at 2.31–2.34 Å
O ×1 at 0.4088 0.0000 0.5343; neighbours 1 B at 1.49 Å, 3 Gd at 2.34 Å
O ×1 at 0.1320 0.0000 0.6069; neighbours 1 Si at 1.62 Å, 3 Gd at 2.44–2.47 Å
O ×1 at 0.0026 0.5000 0.9944; neighbours 3 Gd at 2.20–2.22 Å
O ×1 at 0.0035 0.0000 0.0063; neighbours 3 Gd at 2.20–2.23 Å
Volume 252.2 Å³ per formula unit, formation energy -7347 kJ/mol

### IrAl3
Space group P6_3/mmc (No. 194), 8 atoms in the conventional cell
Cell: a = 4.261 Å, c = 7.718 Å
Al ×2 at 0.0000 0.0000 0.2500; neighbours 3 Ir at 2.46 Å, 6 Al at 2.79 Å
Al ×4 at 0.3333 0.6667 0.5795; neighbours 4 Ir at 2.54–2.79 Å, 7 Al at 2.63–2.79 Å
Ir ×2 at 0.3333 0.6667 0.2500; neighbours 11 Al at 2.46–2.79 Å
Volume 60.7 Å³ per formula unit, formation energy -263 kJ/mol

### NaCa2Hf2PS5O24
Space group P1 (No. 1), 105 atoms in the conventional cell
Cell: a = 8.831 Å, b = 8.833 Å, c = 23.511 Å, α = 90.15 °, β = 90.00 °, γ = 119.97 °
Na: neighbours 6 O at 2.32–2.76 Å
Ca: neighbours 6 O at 2.19–2.43 Å
Hf: neighbours 6 O at 1.95–2.17 Å
P: neighbours 4 O at 1.49–1.58 Å
S: neighbours 4 O at 1.43–1.52 Å
O: neighbours 0 to 1 P at 1.49–1.58 Å, 0 to 1 Hf at 1.95–2.17 Å, 0 to 1 S at 1.43–1.52 Å, 0 to 1 Ca at 2.19–2.43 Å, 0 to 1 Na at 2.32–2.76 Å
Volume 529.5 Å³ per formula unit, formation energy -8114 kJ/mol

### UB4O8
Space group C2/c (No. 15), 52 atoms in the conventional cell
Cell: a = 15.861 Å, b = 4.196 Å, c = 7.220 Å, β = 114.37 °
U ×4 at 0.5000 0.6660 0.2500; neighbours 10 O at 2.32–2.98 Å
B ×8 at 0.1951 0.8058 0.2035; neighbours 4 O at 1.44–1.52 Å
B ×8 at 0.1402 0.6865 0.4938; neighbours 4 O at 1.44–1.51 Å
O ×8 at 0.2838 0.6473 0.3316; neighbours 3 B at 1.48–1.52 Å
O ×8 at 0.1549 0.6527 0.0080; neighbours 2 B at 1.44 Å, 1 U at 2.51 Å
O ×8 at 0.1314 0.8061 0.2988; neighbours 2 B at 1.44 Å, 1 U at 2.48 Å
O ×8 at 0.0510 0.7665 0.4927; neighbours 1 B at 1.45 Å, 3 U at 2.32–2.98 Å
Volume 109.4 Å³ per formula unit, formation energy -3697 kJ/mol